Crystal structure (computed, ±0.03 eV/atom)

Na8Al2Sn2Si5SO24
Space group P1 (No. 1), 126 atoms in the conventional cell
Cell: a = 8.834 Å, b = 8.851 Å, c = 21.454 Å, α = 90.46 °, β = 90.06 °, γ = 119.71 °
Na: neighbours 6 to 8 O at 2.27–3.05 Å
Al: neighbours 5 to 6 O at 1.76–2.15 Å
Si: neighbours 4 O at 1.60–1.65 Å
Sn: neighbours 6 O at 1.94–2.27 Å
S: neighbours 4 O at 1.44–1.49 Å
O: neighbours 0 to 1 Si at 1.60–1.65 Å, 0 to 1 Al at 1.76–2.15 Å, 1 to 3 Na at 2.27–3.05 Å, 0 to 1 Sn at 1.94–2.27 Å, 0 to 1 S at 1.44–1.49 Å
Volume 485.6 Å³ per formula unit, formation energy -2.613 eV/atom